## Reaction energies between solids at 0 K (calculated)

3 BaO + La2Te3 -> 3 BaTe + La2O3
Formation energies (eV): BaO -5.729; La2Te3 -9.143; BaTe -4.203; La2O3 -18.572.
ΔE = 3×(-4.203) + 1×(-18.572) − 3×(-5.729) − 1×(-9.143) ≈ -4.85 ± 0.3 eV

3 ZnS + 2 NdBr3 -> 3 ZnBr2 + Nd2S3
Formation energies (eV): ZnS -2.0930; NdBr3 -8.7234; ZnBr2 -3.3207; Nd2S3 -12.1071.
ΔE = 3×(-3.3207) + 1×(-12.1071) − 3×(-2.0930) − 2×(-8.7234) ≈ 1.66 ± 0.3 eV

2 RbBr + ZnCl2 -> 2 RbCl + ZnBr2
Formation energies (eV): RbBr -4.03; ZnCl2 -4.35; RbCl -4.52; ZnBr2 -3.32.
ΔE = 2×(-4.52) + 1×(-3.32) − 2×(-4.03) − 1×(-4.35) = 0.05 ± 0.05 eV

---

2 KI + SrBr2 -> 2 KBr + SrI2
Formation energies (kJ/mol): KI -329; SrBr2 -710; KBr -387; SrI2 -568.
ΔE = 2×(-387) + 1×(-568) − 2×(-329) − 1×(-710) = 26 ± 5 kJ/mol

3 Li2O + 2 NdN -> 2 Li3N + Nd2O3
Formation energies (kJ/mol): Li2O -601; NdN -305; Li3N -168; Nd2O3 -1807.
ΔE = 2×(-168) + 1×(-1807) − 3×(-601) − 2×(-305) = 270 ± 40 kJ/mol

---

Al2S3 + Ga2O3 -> Al2O3 + Ga2S3   -366 ± 20 kJ/mol
2 CsF + ZnBr2 -> 2 CsBr + ZnF2   -142 ± 5 kJ/mol
3 Li2Te + Ga2S3 -> 3 Li2S + Ga2Te3   -77 ± 40 kJ/mol
NdBr3 + LuN -> NdN + LuBr3   155 ± 20 kJ/mol
3 LiF + Na3N -> Li3N + 3 NaF   -116 ± 30 kJ/mol
4 YI3 + 3 HfBr4 -> 4 YBr3 + 3 HfI4   -173 ± 20 kJ/mol
4 AgCl + ZrTe2 -> 2 Ag2Te + ZrCl4   -247 ± 30 kJ/mol
Mg3N2 + 2 LuBr3 -> 3 MgBr2 + 2 LuN   -335 ± 40 kJ/mol

---

3 Cs2S + Y2Te3 -> 3 Cs2Te + Y2S3   -344 ± 40 kJ/mol
3 CdCl2 + 2 LuF3 -> 3 CdF2 + 2 LuCl3   527 ± 12 kJ/mol
3 AgF + YI3 -> 3 AgI + YF3   -677 ± 7 kJ/mol
3 SrSe + Al2S3 -> 3 SrS + Al2Se3   69 ± 30 kJ/mol
3 Cs2S + 2 LaF3 -> 6 CsF + La2S3   -1 ± 40 kJ/mol
BaI2 + CdF2 -> BaF2 + CdI2   -104 ± 4 kJ/mol
SrTe + ZnBr2 -> SrBr2 + ZnTe   -117 ± 14 kJ/mol
2 RbCl + BaI2 -> 2 RbI + BaCl2   -50 ± 5 kJ/mol